Crystal structure (calculated, ±3 kJ/mol per atom)

Co2YS4
Space group Imma (No. 74), 28 atoms in the conventional cell
Cell: a = 7.051 Å, b = 7.617 Å, c = 9.972 Å
Y ×4 at 0.0000 0.0000 0.0000; neighbours 6 S at 2.65–2.67 Å
Co ×4 at 0.7500 0.2500 0.7500; neighbours 6 S at 2.34–2.36 Å
Co ×4 at 0.5000 0.0000 0.0000; neighbours 6 S at 2.39–2.53 Å
S ×8 at 0.0000 0.9512 0.2633; neighbours 3 Co at 2.34–2.39 Å, 1 Y at 2.65 Å
S ×8 at 0.7350 0.2500 0.9863; neighbours 3 Co at 2.36–2.53 Å, 2 Y at 2.67 Å
Volume 133.9 Å³ per formula unit, formation energy -699 kJ/mol


Crystal structure (±0.03 eV/atom)

### Zn3CoS4
Space group P-4m2 (No. 115), 8 atoms in the conventional cell
Cell: a = 3.806 Å, c = 10.755 Å
Zn ×2 at 0.0000 0.0000 0.7518
Zn ×1 at 0.5000 0.5000 0.5000
Co ×1 at 0.5000 0.5000 0.0000
S ×2 at 0.0000 0.5000 0.3742
S ×2 at 0.5000 0.0000 0.1222
Volume 155.8 Å³ per formula unit, formation energy -0.889 eV/atom
Same arrangement of atoms: Mg3MnTe4, Mg4Te3Se, Cd3FeS4